# Relaxed crystal structures (computed, machine-learned potential, ±5 kJ/mol per atom)

### Mg2Si
Space group P1 (No. 1), 12 atoms in the conventional cell
Cell: a = 5.612 Å, b = 6.443 Å, c = 7.152 Å, α = 98.81 °, β = 101.86 °, γ = 102.35 °
Mg ×1 at 0.7219 0.5586 0.9439; neighbours 2 Si at 2.79–2.87 Å, 8 Mg at 3.01–3.47 Å
Mg ×1 at 0.1303 0.3532 0.8046; neighbours 3 Si at 2.77–3.07 Å, 9 Mg at 3.07–3.43 Å
Mg ×1 at 0.6350 0.0637 0.8812; neighbours 2 Si at 2.71–2.93 Å, 9 Mg at 3.06–3.47 Å
Mg ×1 at 0.4243 0.7985 0.1632; neighbours 5 Si at 2.74–3.10 Å, 6 Mg at 2.99–3.39 Å
Mg ×1 at 0.3774 0.1627 0.4968; neighbours 4 Si at 2.69–2.91 Å, 8 Mg at 3.06–3.49 Å
Mg ×1 at 0.4508 0.6540 0.5425; neighbours 2 Si at 2.78–2.83 Å, 9 Mg at 2.99–3.45 Å
Mg ×1 at 0.0706 0.8111 0.7356; neighbours 3 Si at 2.68–2.93 Å, 9 Mg at 3.03–3.46 Å
Mg ×1 at 0.9017 0.3559 0.3220; neighbours 4 Si at 2.72–2.89 Å, 6 Mg at 3.20–3.49 Å
Si ×1 at 0.0871 0.0455 0.0917; neighbours 2 Si at 2.41–2.49 Å, 6 Mg at 2.71–3.07 Å
Si ×1 at 0.9835 0.7993 0.3157; neighbours 2 Si at 2.41–2.49 Å, 6 Mg at 2.78–3.10 Å
Si ×1 at 0.4198 0.3766 0.1869; neighbours 1 Si at 2.41 Å, 6 Mg at 2.72–2.87 Å
Si ×1 at 0.7980 0.0208 0.5158; neighbours 1 Si at 2.41 Å, 7 Mg at 2.68–2.93 Å
Volume 60.5 Å³ per formula unit, formation energy 15 kJ/mol

### MgMn4Fe2O8
Space group P1 (No. 1), 15 atoms in the conventional cell
Cell: a = 5.901 Å, b = 6.220 Å, c = 6.352 Å, α = 61.09 °, β = 62.92 °, γ = 89.65 °
Mg ×1 at 0.9580 0.5018 0.0738; neighbours 4 O at 1.91–2.00 Å
Mn ×1 at 0.0318 0.0354 0.9443; neighbours 4 O at 2.02–2.14 Å
Mn ×1 at 0.6765 0.1818 0.6255; neighbours 4 O at 1.97–2.19 Å
Mn ×1 at 0.9182 0.6671 0.6245; neighbours 5 O at 2.01–2.28 Å
Mn ×1 at 0.3725 0.1410 0.2475; neighbours 6 O at 2.14–2.33 Å
Fe ×1 at 0.3958 0.6320 0.2037; neighbours 5 O at 1.96–2.11 Å
Fe ×1 at 0.4402 0.6629 0.6474; neighbours 5 O at 1.89–2.08 Å
O ×1 at 0.5823 0.3666 0.3049; neighbours 1 Mg at 1.91 Å, 1 Fe at 1.99 Å, 2 Mn at 2.13 Å
O ×1 at 0.5906 0.3892 0.7929; neighbours 1 Fe at 1.94 Å, 3 Mn at 1.97–2.17 Å
O ×1 at 0.5963 0.8050 0.7945; neighbours 2 Fe at 1.96–2.02 Å, 2 Mn at 2.00–2.13 Å
O ×1 at 0.6199 0.8493 0.2507; neighbours 2 Fe at 1.89–2.11 Å, 2 Mn at 2.14–2.32 Å
O ×1 at 0.0986 0.3689 0.3179; neighbours 1 Mg at 1.92 Å, 1 Fe at 2.00 Å, 2 Mn at 2.18 Å
O ×1 at 0.1211 0.4141 0.7825; neighbours 1 Fe at 1.99 Å, 1 Mg at 2.00 Å, 2 Mn at 2.02–2.11 Å
O ×1 at 0.1480 0.8481 0.7323; neighbours 1 Mg at 1.97 Å, 3 Mn at 2.08–2.33 Å, 1 Fe at 2.08 Å
O ×1 at 0.1793 0.8764 0.2098; neighbours 1 Fe at 1.98 Å, 3 Mn at 2.01–2.17 Å
Volume 174.7 Å³ per formula unit, formation energy -2761 kJ/mol

### FeNb2O6
Space group Pbcn (No. 60), 36 atoms in the conventional cell
Cell: a = 14.214 Å, b = 5.720 Å, c = 5.028 Å
Nb ×8 at 0.1609 0.3184 0.2529; neighbours 6 O at 1.80–2.27 Å
Fe ×4 at 0.0000 0.1668 0.7500; neighbours 6 O at 2.09–2.13 Å
O ×8 at 0.2560 0.8770 0.9219; neighbours 3 Nb at 1.95–2.27 Å
O ×8 at 0.9190 0.8837 0.9032; neighbours 1 Nb at 1.80 Å, 2 Fe at 2.11–2.13 Å
O ×8 at 0.9036 0.3960 0.9254; neighbours 2 Nb at 1.91–2.08 Å, 1 Fe at 2.09 Å
Volume 102.2 Å³ per formula unit, formation energy -2246 kJ/mol

### NbMoRe2
Space group Fm-3m (No. 225), 16 atoms in the conventional cell
Cell: a = 6.291 Å
Nb ×4 at 0.0000 0.5000 0.0000; neighbours 8 Re at 2.72 Å, 6 Mo at 3.15 Å
Re ×8 at 0.2500 0.7500 0.2500; neighbours 4 Mo at 2.72 Å, 4 Nb at 2.72 Å, 6 Re at 3.15 Å
Mo ×4 at 0.5000 0.5000 0.0000; neighbours 8 Re at 2.72 Å, 6 Nb at 3.15 Å
Volume 62.2 Å³ per formula unit, formation energy -33 kJ/mol
Same arrangement of atoms: Er2PdPt, LiRhCd2, ScRh2Al, TiCo2Si


# Relaxed crystal structure (±0.03 eV per atom)

### MgSO8
Space group P1 (No. 1), 40 atoms in the conventional cell
Cell: a = 5.525 Å, b = 8.573 Å, c = 11.165 Å, α = 90.00 °, β = 89.84 °, γ = 89.93 °
Mg ×1; neighbours 4 O at 1.93–1.96 Å
Mg ×1; neighbours 4 O at 1.93–1.96 Å
Mg ×1; neighbours 4 O at 1.93–1.96 Å
Mg ×1; neighbours 4 O at 1.93–1.96 Å
S ×1; neighbours 4 O at 1.46 Å
S ×1; neighbours 4 O at 1.46 Å
S ×1; neighbours 4 O at 1.46 Å
S ×1; neighbours 4 O at 1.46 Å
O ×1; neighbours 1 O at 1.20 Å
O ×1; neighbours 1 O at 1.20 Å
O ×1; neighbours 1 O at 1.20 Å
O ×1; neighbours 1 O at 1.20 Å
O ×1; neighbours 1 O at 1.20 Å
O ×1; neighbours 1 O at 1.20 Å
O ×1; neighbours 1 O at 1.20 Å
O ×1; neighbours 1 O at 1.20 Å
O ×1; neighbours 1 S at 1.46 Å, 1 Mg at 1.93 Å
O ×1; neighbours 1 S at 1.46 Å, 1 Mg at 1.93 Å
O ×1; neighbours 1 S at 1.46 Å, 1 Mg at 1.93 Å
O ×1; neighbours 1 S at 1.46 Å, 1 Mg at 1.93 Å
O ×1; neighbours 1 O at 1.20 Å
O ×1; neighbours 1 O at 1.20 Å
O ×1; neighbours 1 O at 1.20 Å
O ×1; neighbours 1 O at 1.20 Å
O ×1; neighbours 1 O at 1.20 Å
O ×1; neighbours 1 O at 1.20 Å
O ×1; neighbours 1 O at 1.20 Å
O ×1; neighbours 1 O at 1.20 Å
O ×1; neighbours 1 S at 1.46 Å, 1 Mg at 1.93 Å
O ×1; neighbours 1 S at 1.46 Å, 1 Mg at 1.93 Å
O ×1; neighbours 1 S at 1.46 Å, 1 Mg at 1.93 Å
O ×1; neighbours 1 S at 1.46 Å, 1 Mg at 1.93 Å
O ×1; neighbours 1 S at 1.46 Å, 1 Mg at 1.93 Å
O ×1; neighbours 1 S at 1.46 Å, 1 Mg at 1.93 Å
O ×1; neighbours 1 S at 1.46 Å, 1 Mg at 1.93 Å
O ×1; neighbours 1 S at 1.46 Å, 1 Mg at 1.93 Å
O ×1; neighbours 1 S at 1.47 Å, 1 Mg at 1.96 Å
O ×1; neighbours 1 S at 1.47 Å, 1 Mg at 1.96 Å
O ×1; neighbours 1 S at 1.47 Å, 1 Mg at 1.96 Å
O ×1; neighbours 1 S at 1.47 Å, 1 Mg at 1.96 Å
Volume 132.2 Å³ per formula unit, formation energy -13.21 eV per formula unit